## Relaxed crystal structures (computed, ±1.2 kcal/mol per atom)

FeOF
Space group Pm (No. 6), 18 atoms in the conventional cell
Cell: a = 4.629 Å, b = 3.037 Å, c = 13.789 Å, β = 90.01 °
Fe ×1; neighbours 3 O at 1.90 Å, 3 F at 2.04–2.09 Å
Fe ×1; neighbours 3 O at 1.87 Å, 3 F at 2.10–2.13 Å
Fe ×1; neighbours 2 O at 1.87 Å, 4 F at 1.98–2.10 Å
Fe ×1; neighbours 3 O at 1.87–1.94 Å, 3 F at 2.01–2.16 Å
Fe ×1; neighbours 4 O at 1.89–1.96 Å, 2 F at 2.15 Å
Fe ×1; neighbours 3 O at 1.87 Å, 3 F at 2.10–2.13 Å
O ×1; neighbours 3 Fe at 1.87–1.90 Å
O ×1; neighbours 3 Fe at 1.88–1.90 Å
O ×1; neighbours 3 Fe at 1.87–1.94 Å
O ×1; neighbours 3 Fe at 1.87–1.96 Å
O ×1; neighbours 3 Fe at 1.87–1.89 Å
O ×1; neighbours 3 Fe at 1.88–1.92 Å
F ×1; neighbours 3 Fe at 2.01–2.13 Å
F ×1; neighbours 3 Fe at 2.10 Å
F ×1; neighbours 3 Fe at 1.98–2.16 Å
F ×1; neighbours 3 Fe at 2.01–2.15 Å
F ×1; neighbours 3 Fe at 2.04–2.13 Å
F ×1; neighbours 3 Fe at 2.09 Å
Volume 32.3 Å³ per formula unit, formation energy −145 kcal/mol

RuIr3
Space group I4/mmm (No. 139), 8 atoms in the conventional cell
Cell: a = 3.812 Å, c = 7.630 Å
Ir ×4; neighbours 8 Ir at 2.70 Å, 4 Ru at 2.70 Å
Ir ×2; neighbours 4 Ru at 2.70 Å, 8 Ir at 2.70 Å
Ru ×2; neighbours 12 Ir at 2.70 Å
Volume 55.4 Å³ per formula unit, formation energy −3 kcal/mol
Same arrangement of atoms: MgYb3, BeNi3, La3Pm, Ir3Ni

Sr4GeP4
Space group P-43n (No. 218), 72 atoms in the conventional cell
Cell: a = 12.445 Å
Sr ×24; neighbours 6 P at 3.07–3.23 Å, 1 Ge at 3.11 Å, 9 Sr at 3.98–4.38 Å
Sr ×8; neighbours 6 P at 3.11–3.22 Å, 1 Ge at 3.12 Å, 9 Sr at 3.98–4.38 Å
Ge ×6; neighbours 4 P at 2.35 Å, 4 Sr at 3.11 Å
Ge ×2; neighbours 4 P at 2.34 Å, 4 Sr at 3.12 Å
P ×24; neighbours 1 Ge at 2.35 Å, 6 Sr at 3.07–3.23 Å
P ×8; neighbours 1 Ge at 2.34 Å, 6 Sr at 3.09–3.22 Å
Volume 240.9 Å³ per formula unit, formation energy −232 kcal/mol
Same arrangement of atoms: Sr4GeAs4, Ca4SiP4, Sr4SiP4, Sr4TiAs4

CuEu2Ge2O8
Space group Cm (No. 8), 52 atoms in the conventional cell
Cell: a = 9.578 Å, b = 15.152 Å, c = 5.105 Å, β = 121.62 °
Eu ×4; neighbours 8 O at 2.26–2.77 Å
Eu ×4; neighbours 8 O at 2.30–2.72 Å
Cu ×4; neighbours 5 O at 1.88–2.43 Å
Ge ×2; neighbours 4 O at 1.76 Å
Ge ×4; neighbours 5 O at 1.76–1.95 Å
Ge ×2; neighbours 4 O at 1.75–1.78 Å
O ×4; neighbours 1 Ge at 1.76 Å, 2 Eu at 2.40–2.49 Å, 1 Cu at 2.43 Å
O ×4; neighbours 1 Ge at 1.77 Å, 1 Cu at 1.96 Å, 2 Eu at 2.57–2.77 Å
O ×2; neighbours 1 Ge at 1.75 Å, 2 Eu at 2.30 Å
O ×4; neighbours 1 Ge at 1.78 Å, 1 Cu at 1.97 Å, 2 Eu at 2.46 Å
O ×4; neighbours 2 Ge at 1.78–1.95 Å, 2 Eu at 2.67–2.72 Å
O ×2; neighbours 1 Ge at 1.76 Å, 2 Eu at 2.30 Å
O ×2; neighbours 1 Ge at 1.75 Å, 2 Eu at 2.32 Å
O ×4; neighbours 1 Ge at 1.78 Å, 1 Cu at 2.08 Å, 2 Eu at 2.38–2.41 Å
O ×2; neighbours 1 Ge at 1.76 Å, 2 Eu at 2.30 Å
O ×4; neighbours 1 Cu at 1.88 Å, 1 Ge at 1.94 Å, 2 Eu at 2.26–2.34 Å
Volume 157.7 Å³ per formula unit, formation energy −743 kcal/mol

SnMoH6C2O4
Space group Pnma (No. 62), 56 atoms in the conventional cell
Cell: a = 13.191 Å, b = 7.250 Å, c = 7.099 Å
Sn ×4; neighbours 2 C at 2.09 Å, 4 O at 2.13–2.36 Å
Mo ×4; neighbours 4 O at 1.75–1.77 Å
H ×4; neighbours 1 C at 1.09 Å
H ×8; neighbours 1 C at 1.09 Å
H ×4; neighbours 1 C at 1.09 Å
H ×8; neighbours 1 C at 1.09 Å
C ×4; neighbours 3 H at 1.09 Å, 1 Sn at 2.10 Å
C ×4; neighbours 3 H at 1.09 Å, 1 Sn at 2.09 Å
O ×8; neighbours 1 Mo at 1.76 Å, 1 Sn at 2.20 Å
O ×4; neighbours 1 Mo at 1.77 Å, 1 Sn at 2.13 Å
O ×4; neighbours 1 Mo at 1.75 Å, 1 Sn at 2.36 Å
Volume 169.7 Å³ per formula unit, formation energy −271 kcal/mol

VFeSb
Space group P6_3/mmc (No. 194), 6 atoms in the conventional cell
Cell: a = 4.377 Å, c = 5.360 Å
V ×2; neighbours 2 V at 2.68 Å, 6 Fe at 2.86 Å, 6 Sb at 2.86 Å
Fe ×2; neighbours 5 Sb at 2.53–2.68 Å, 6 V at 2.86 Å
Sb ×2; neighbours 5 Fe at 2.53–2.68 Å, 6 V at 2.86 Å
Volume 44.5 Å³ per formula unit, formation energy 1 kcal/mol
Same arrangement of atoms: CoNiGe, MnPtGa, MnPtAl, MnCoSn

Cu3Al14Se24
Space group Cm (No. 8), 82 atoms in the conventional cell
Cell: a = 12.700 Å, b = 7.395 Å, c = 18.149 Å, β = 90.21 °
Al ×2; neighbours 4 Se at 2.36–2.49 Å
Al ×2; neighbours 4 Se at 2.36–2.44 Å
Al ×2; neighbours 4 Se at 2.41 Å
Al ×4; neighbours 6 Se at 2.49–2.59 Å
Al ×4; neighbours 6 Se at 2.47–2.60 Å
Al ×4; neighbours 6 Se at 2.48–2.61 Å
Al ×2; neighbours 6 Se at 2.51–2.58 Å
Al ×2; neighbours 6 Se at 2.47–2.60 Å
Al ×2; neighbours 6 Se at 2.47–2.60 Å
Al ×2; neighbours 6 Se at 2.47–2.59 Å
Al ×2; neighbours 6 Se at 2.47–2.62 Å
Cu ×2; neighbours 4 Se at 2.31–2.40 Å
Cu ×2; neighbours 4 Se at 2.35–2.43 Å
Cu ×2; neighbours 4 Se at 2.38 Å
Se ×2; neighbours 4 Al at 2.49–2.59 Å
Se ×2; neighbours 4 Al at 2.44–2.60 Å
Se ×2; neighbours 4 Al at 2.41–2.61 Å
Se ×4; neighbours 3 Al at 2.36–2.55 Å
Se ×4; neighbours 4 Al at 2.42–2.60 Å
Se ×4; neighbours 4 Al at 2.41–2.62 Å
Se ×2; neighbours 3 Al at 2.36–2.56 Å
Se ×2; neighbours 4 Al at 2.41–2.60 Å
Se ×2; neighbours 4 Al at 2.45–2.58 Å
Se ×4; neighbours 1 Cu at 2.35 Å, 2 Al at 2.47–2.51 Å
Se ×4; neighbours 1 Cu at 2.38 Å, 3 Al at 2.47 Å
Se ×4; neighbours 1 Cu at 2.40 Å, 3 Al at 2.47–2.53 Å
Se ×2; neighbours 1 Cu at 2.31 Å, 2 Al at 2.49 Å
Se ×2; neighbours 1 Cu at 2.43 Å, 3 Al at 2.49 Å
Se ×2; neighbours 1 Cu at 2.38 Å, 3 Al at 2.47 Å
Se ×2; neighbours 1 Cu at 2.39 Å, 3 Al at 2.50 Å
Se ×2; neighbours 1 Cu at 2.38 Å, 3 Al at 2.47 Å
Se ×2; neighbours 1 Cu at 2.37 Å, 3 Al at 2.48–2.51 Å
Volume 852.2 Å³ per formula unit, formation energy −837 kcal/mol

RhGe
Space group Pnma (No. 62), 8 atoms in the conventional cell
Cell: a = 5.655 Å, b = 3.242 Å, c = 6.433 Å
Ge ×4; neighbours 6 Rh at 2.45–2.55 Å, 2 Ge at 2.83 Å
Rh ×4; neighbours 6 Ge at 2.45–2.55 Å, 6 Rh at 2.89–3.24 Å
Volume 29.5 Å³ per formula unit, formation energy −27 kcal/mol